Crystal structure (calculated, from a machine-learned potential, ±0.7 kcal/mol per atom)

### BaClO3
Space group P2_1/m (No. 11), 10 atoms in the conventional cell
Cell: a = 4.019 Å, b = 4.020 Å, c = 11.711 Å, β = 90.45 °
Ba ×2 at 0.2850 0.7500 0.2000; neighbours 11 O at 2.63–3.60 Å, 4 Cl at 3.37–3.96 Å
Cl ×2 at 0.6544 0.2500 0.3939; neighbours 1 O at 1.70 Å, 4 Ba at 3.37–3.96 Å
O ×2 at 0.7791 0.7500 0.0540; neighbours 1 O at 1.31 Å, 4 Ba at 2.63–3.60 Å
O ×2 at 0.2102 0.2500 0.0574; neighbours 1 O at 1.31 Å, 3 Ba at 2.63–3.60 Å
O ×2 at 0.7822 0.2500 0.2558; neighbours 1 Cl at 1.70 Å, 4 Ba at 2.91–2.93 Å
Volume 94.6 Å³ per formula unit, formation energy −145 kcal/mol